# Relaxed crystal structures (calculated, ±1.2 kcal/mol per atom)

### YNb2NO5
Space group P1 (No. 1), 36 atoms in the conventional cell
Cell: a = 5.229 Å, b = 5.597 Å, c = 14.827 Å, α = 90.03 °, β = 90.12 °, γ = 90.17 °
Y ×1 at 0.2554 0.7359 0.0021; neighbours 6 O at 2.29–2.62 Å, 2 N at 2.31–2.36 Å
Y ×1 at 0.7407 0.2619 0.0003; neighbours 6 O at 2.32–2.57 Å, 2 N at 2.32–2.53 Å
Y ×1 at 0.7434 0.7639 0.4980; neighbours 8 O at 2.29–2.54 Å
Y ×1 at 0.2583 0.2393 0.4984; neighbours 8 O at 2.26–2.56 Å
Nb ×1 at 0.6956 0.8063 0.1721; neighbours 4 O at 1.86–2.21 Å, 2 N at 1.89–2.22 Å
Nb ×1 at 0.1794 0.1876 0.1678; neighbours 5 O at 1.81–2.32 Å, 1 N at 2.02 Å
Nb ×1 at 0.1789 0.6882 0.3334; neighbours 5 O at 1.83–2.31 Å, 1 N at 2.00 Å
Nb ×1 at 0.6964 0.3063 0.3288; neighbours 2 N at 1.87–2.20 Å, 4 O at 1.88–2.24 Å
Nb ×1 at 0.3133 0.6914 0.6685; neighbours 6 O at 1.84–2.21 Å
Nb ×1 at 0.8215 0.3167 0.6654; neighbours 6 O at 1.82–2.28 Å
Nb ×1 at 0.7984 0.8152 0.8411; neighbours 5 O at 1.83–2.36 Å, 1 N at 1.85 Å
Nb ×1 at 0.3233 0.1932 0.8382; neighbours 2 N at 1.76–2.05 Å, 4 O at 2.00–2.44 Å
N ×1 at 0.8645 0.1202 0.2424; neighbours 3 Nb at 1.87–2.22 Å
N ×1 at 0.8620 0.6211 0.2613; neighbours 3 Nb at 1.89–2.20 Å
N ×1 at 0.5285 0.9397 0.9069; neighbours 2 Nb at 1.85–2.05 Å, 2 Y at 2.31–2.53 Å
N ×1 at 0.4187 0.4234 0.9120; neighbours 1 Nb at 1.76 Å, 2 Y at 2.32–2.36 Å
O ×1 at 0.0784 0.4107 0.0866; neighbours 1 Nb at 1.81 Å, 2 Y at 2.33–2.40 Å
O ×1 at 0.5804 0.5837 0.0881; neighbours 1 Nb at 1.86 Å, 2 Y at 2.29–2.38 Å
O ×1 at 0.9658 0.9338 0.0912; neighbours 2 Nb at 1.99–2.13 Å, 2 Y at 2.30–2.57 Å
O ×1 at 0.4581 0.0583 0.0934; neighbours 2 Nb at 1.97–2.21 Å, 2 Y at 2.32–2.49 Å
O ×1 at 0.3626 0.8662 0.2430; neighbours 3 Nb at 1.93–2.32 Å
O ×1 at 0.3613 0.3668 0.2599; neighbours 3 Nb at 1.94–2.31 Å
O ×1 at 0.4568 0.5583 0.4102; neighbours 2 Nb at 1.98–2.24 Å, 2 Y at 2.29–2.44 Å
O ×1 at 0.9671 0.4338 0.4111; neighbours 2 Nb at 2.00–2.14 Å, 2 Y at 2.28–2.54 Å
O ×1 at 0.0814 0.9120 0.4161; neighbours 1 Nb at 1.83 Å, 2 Y at 2.30–2.38 Å
O ×1 at 0.5819 0.0856 0.4157; neighbours 1 Nb at 1.88 Å, 2 Y at 2.26–2.33 Å
O ×1 at 0.4183 0.9152 0.5856; neighbours 1 Nb at 1.84 Å, 2 Y at 2.30–2.38 Å
O ×1 at 0.9183 0.0920 0.5834; neighbours 1 Nb at 1.82 Å, 2 Y at 2.33–2.41 Å
O ×1 at 0.0370 0.5694 0.5887; neighbours 2 Nb at 1.98–2.14 Å, 2 Y at 2.31–2.56 Å
O ×1 at 0.5400 0.4416 0.5898; neighbours 2 Nb at 1.98–2.18 Å, 2 Y at 2.30–2.50 Å
O ×1 at 0.6422 0.6359 0.7370; neighbours 3 Nb at 2.01–2.28 Å
O ×1 at 0.1463 0.3717 0.7330; neighbours 3 Nb at 1.99–2.21 Å
O ×1 at 0.1313 0.8648 0.7526; neighbours 3 Nb at 1.85–2.44 Å
O ×1 at 0.6501 0.1398 0.7544; neighbours 3 Nb at 1.88–2.36 Å
O ×1 at 0.0229 0.0642 0.9062; neighbours 2 Nb at 2.00–2.06 Å, 2 Y at 2.32–2.62 Å
O ×1 at 0.9215 0.5857 0.9171; neighbours 1 Nb at 1.83 Å, 2 Y at 2.31–2.39 Å
Volume 108.5 Å³ per formula unit, formation energy -597 kcal/mol

---

### YNb2NO5
Space group P1 (No. 1), 36 atoms in the conventional cell
Cell: a = 5.233 Å, b = 5.597 Å, c = 14.815 Å, α = 89.82 °, β = 89.97 °, γ = 89.95 °
Y ×1 at 0.2491 0.7434 0.0012; neighbours 7 O at 2.31–2.51 Å, 1 N at 2.38 Å
Y ×1 at 0.7499 0.2685 0.0000; neighbours 7 O at 2.28–2.51 Å, 1 N at 2.35 Å
Y ×1 at 0.7496 0.7548 0.4998; neighbours 7 O at 2.29–2.51 Å, 1 N at 2.56 Å
Y ×1 at 0.2567 0.2268 0.5007; neighbours 7 O at 2.26–2.57 Å, 1 N at 2.32 Å
Nb ×1 at 0.6712 0.8188 0.1701; neighbours 5 O at 1.83–2.25 Å, 1 N at 1.97 Å
Nb ×1 at 0.1844 0.1877 0.1680; neighbours 5 O at 1.85–2.12 Å, 1 N at 2.23 Å
Nb ×1 at 0.1858 0.6869 0.3317; neighbours 4 O at 1.84–2.25 Å, 2 N at 1.94–2.16 Å
Nb ×1 at 0.7020 0.3132 0.3405; neighbours 1 N at 1.84 Å, 5 O at 1.85–2.32 Å
Nb ×1 at 0.3073 0.6877 0.6722; neighbours 1 N at 1.85 Å, 5 O at 1.86–2.26 Å
Nb ×1 at 0.8203 0.3065 0.6648; neighbours 6 O at 1.82–2.31 Å
Nb ×1 at 0.8206 0.8124 0.8315; neighbours 5 O at 1.82–2.27 Å, 1 N at 1.98 Å
Nb ×1 at 0.3214 0.1944 0.8385; neighbours 2 N at 1.77–2.43 Å, 4 O at 2.00–2.12 Å
N ×1 at 0.3530 0.8728 0.2385; neighbours 3 Nb at 1.94–2.23 Å
N ×1 at 0.9699 0.4270 0.4078; neighbours 2 Nb at 1.84–2.16 Å, 2 Y at 2.32–2.56 Å
N ×1 at 0.1289 0.8644 0.7567; neighbours 3 Nb at 1.85–2.43 Å
N ×1 at 0.4146 0.4262 0.9122; neighbours 1 Nb at 1.77 Å, 2 Y at 2.35–2.38 Å
O ×1 at 0.0818 0.4184 0.0862; neighbours 1 Nb at 1.85 Å, 2 Y at 2.32–2.38 Å
O ×1 at 0.5817 0.5935 0.0866; neighbours 1 Nb at 1.83 Å, 2 Y at 2.31–2.40 Å
O ×1 at 0.9576 0.9486 0.0912; neighbours 2 Nb at 2.03–2.12 Å, 2 Y at 2.33–2.49 Å
O ×1 at 0.4617 0.0715 0.0889; neighbours 2 Nb at 1.98–2.15 Å, 2 Y at 2.28–2.51 Å
O ×1 at 0.8544 0.1335 0.2391; neighbours 3 Nb at 1.98–2.25 Å
O ×1 at 0.3487 0.3732 0.2570; neighbours 3 Nb at 1.89–2.25 Å
O ×1 at 0.8570 0.6342 0.2579; neighbours 3 Nb at 1.92–2.32 Å
O ×1 at 0.4698 0.5577 0.4070; neighbours 2 Nb at 1.99–2.08 Å, 2 Y at 2.29–2.57 Å
O ×1 at 0.0805 0.9078 0.4153; neighbours 1 Nb at 1.84 Å, 2 Y at 2.30–2.38 Å
O ×1 at 0.5786 0.0765 0.4163; neighbours 1 Nb at 1.85 Å, 2 Y at 2.26–2.36 Å
O ×1 at 0.4198 0.9043 0.5851; neighbours 1 Nb at 1.86 Å, 2 Y at 2.30–2.35 Å
O ×1 at 0.9202 0.0796 0.5848; neighbours 1 Nb at 1.82 Å, 2 Y at 2.31–2.39 Å
O ×1 at 0.0334 0.5569 0.5915; neighbours 2 Nb at 2.01–2.09 Å, 2 Y at 2.29–2.57 Å
O ×1 at 0.5435 0.4273 0.5905; neighbours 2 Nb at 1.94–2.26 Å, 2 Y at 2.30–2.51 Å
O ×1 at 0.6421 0.6273 0.7397; neighbours 3 Nb at 1.95–2.31 Å
O ×1 at 0.1455 0.3657 0.7358; neighbours 3 Nb at 2.02–2.20 Å
O ×1 at 0.6523 0.1330 0.7587; neighbours 3 Nb at 1.91–2.27 Å
O ×1 at 0.5384 0.9458 0.9093; neighbours 2 Nb at 2.02–2.08 Å, 2 Y at 2.33–2.51 Å
O ×1 at 0.0298 0.0628 0.9103; neighbours 2 Nb at 2.00–2.13 Å, 2 Y at 2.29–2.51 Å
O ×1 at 0.9188 0.5908 0.9146; neighbours 1 Nb at 1.82 Å, 2 Y at 2.32–2.37 Å
Volume 108.5 Å³ per formula unit, formation energy -596 kcal/mol

---

### YNb2NO5
Space group Pc (No. 7), 36 atoms in the conventional cell
Cell: a = 5.251 Å, b = 14.834 Å, c = 5.601 Å, β = 90.23 °
Y ×2 at 0.2542 0.7497 0.2638; neighbours 6 O at 2.28–2.55 Å, 2 N at 2.34–2.37 Å
Y ×2 at 0.7506 0.7497 0.7371; neighbours 6 O at 2.30–2.54 Å, 2 N at 2.36–2.54 Å
Nb ×2 at 0.6945 0.5884 0.1787; neighbours 5 O at 1.84–2.30 Å, 1 N at 1.87 Å
Nb ×2 at 0.1774 0.5837 0.8164; neighbours 5 O at 1.83–2.24 Å, 1 N at 2.07 Å
Nb ×2 at 0.3227 0.0867 0.3103; neighbours 1 N at 1.76 Å, 5 O at 1.98–2.41 Å
Nb ×2 at 0.8211 0.0833 0.6917; neighbours 6 O at 1.81–2.27 Å
N ×2 at 0.9656 0.6570 0.0605; neighbours 2 Nb at 1.87–2.07 Å, 2 Y at 2.34–2.54 Å
N ×2 at 0.4156 0.1617 0.0826; neighbours 1 Nb at 1.76 Å, 2 Y at 2.36 Å
O ×2 at 0.0809 0.6636 0.5846; neighbours 1 Nb at 1.83 Å, 2 Y at 2.32–2.39 Å
O ×2 at 0.5782 0.6643 0.4146; neighbours 1 Nb at 1.84 Å, 2 Y at 2.28–2.38 Å
O ×2 at 0.4649 0.6583 0.9335; neighbours 2 Nb at 1.98–2.10 Å, 2 Y at 2.30–2.55 Å
O ×2 at 0.3464 0.5092 0.1267; neighbours 3 Nb at 1.95–2.24 Å
O ×2 at 0.8530 0.5085 0.8599; neighbours 3 Nb at 1.94–2.30 Å
O ×2 at 0.9179 0.1653 0.9137; neighbours 1 Nb at 1.81 Å, 2 Y at 2.33–2.38 Å
O ×2 at 0.0309 0.1583 0.4425; neighbours 2 Nb at 2.01–2.10 Å, 2 Y at 2.31–2.54 Å
O ×2 at 0.5392 0.1584 0.5641; neighbours 2 Nb at 1.98–2.10 Å, 2 Y at 2.32–2.54 Å
O ×2 at 0.6540 0.0095 0.3714; neighbours 3 Nb at 1.92–2.27 Å
O ×2 at 0.1332 0.0112 0.6477; neighbours 3 Nb at 1.97–2.41 Å
Volume 109.1 Å³ per formula unit, formation energy -593 kcal/mol

---

### YNb2NO5
Space group Pc (No. 7), 36 atoms in the conventional cell
Cell: a = 5.225 Å, b = 14.803 Å, c = 5.615 Å, β = 90.07 °
Y ×2 at 0.7420 0.7484 0.7392; neighbours 7 O at 2.28–2.56 Å, 1 N at 2.37 Å
Y ×2 at 0.2581 0.7488 0.2642; neighbours 7 O at 2.30–2.56 Å, 1 N at 2.34 Å
Nb ×2 at 0.3035 0.5784 0.8091; neighbours 4 O at 1.87–2.23 Å, 2 N at 1.88–2.22 Å
Nb ×2 at 0.8207 0.5828 0.1901; neighbours 5 O at 1.82–2.32 Å, 1 N at 2.01 Å
Nb ×2 at 0.6815 0.0868 0.6940; neighbours 1 N at 1.76 Å, 5 O at 1.98–2.40 Å
Nb ×2 at 0.1818 0.0839 0.3104; neighbours 6 O at 1.81–2.29 Å
N ×2 at 0.1367 0.5098 0.1239; neighbours 3 Nb at 1.88–2.22 Å
N ×2 at 0.5854 0.1615 0.9217; neighbours 1 Nb at 1.76 Å, 2 Y at 2.34–2.37 Å
O ×2 at 0.9202 0.6650 0.4132; neighbours 1 Nb at 1.82 Å, 2 Y at 2.32–2.40 Å
O ×2 at 0.4176 0.6635 0.5873; neighbours 1 Nb at 1.87 Å, 2 Y at 2.28–2.36 Å
O ×2 at 0.0327 0.6596 0.9354; neighbours 2 Nb at 1.99–2.14 Å, 2 Y at 2.29–2.56 Å
O ×2 at 0.5425 0.6593 0.0596; neighbours 2 Nb at 1.98–2.23 Å, 2 Y at 2.30–2.46 Å
O ×2 at 0.6380 0.5083 0.8693; neighbours 3 Nb at 1.94–2.32 Å
O ×2 at 0.0836 0.1661 0.0901; neighbours 1 Nb at 1.81 Å, 2 Y at 2.34–2.40 Å
O ×2 at 0.9722 0.1596 0.5614; neighbours 2 Nb at 2.01–2.11 Å, 2 Y at 2.32–2.56 Å
O ×2 at 0.4642 0.1583 0.4404; neighbours 2 Nb at 1.98–2.11 Å, 2 Y at 2.30–2.52 Å
O ×2 at 0.3497 0.0092 0.6325; neighbours 3 Nb at 1.92–2.29 Å
O ×2 at 0.8695 0.0113 0.3584; neighbours 3 Nb at 1.97–2.40 Å
Volume 108.6 Å³ per formula unit, formation energy -595 kcal/mol

---

### YNb2NO5
Space group P1 (No. 1), 36 atoms in the conventional cell
Cell: a = 5.237 Å, b = 5.613 Å, c = 14.824 Å, α = 89.90 °, β = 89.89 °, γ = 89.94 °
Y ×1 at 0.2471 0.7404 0.0024; neighbours 7 O at 2.31–2.55 Å, 1 N at 2.38 Å
Y ×1 at 0.7536 0.2678 0.0005; neighbours 7 O at 2.29–2.56 Å, 1 N at 2.35 Å
Y ×1 at 0.7541 0.7581 0.4989; neighbours 6 O at 2.30–2.54 Å, 2 N at 2.37–2.55 Å
Y ×1 at 0.2521 0.2305 0.5010; neighbours 6 O at 2.28–2.59 Å, 2 N at 2.32–2.34 Å
Nb ×1 at 0.6713 0.8190 0.1698; neighbours 5 O at 1.83–2.26 Å, 1 N at 1.97 Å
Nb ×1 at 0.1855 0.1862 0.1680; neighbours 5 O at 1.85–2.13 Å, 1 N at 2.22 Å
Nb ×1 at 0.1861 0.6862 0.3311; neighbours 4 O at 1.83–2.25 Å, 2 N at 1.94–2.15 Å
Nb ×1 at 0.7012 0.3137 0.3401; neighbours 1 N at 1.84 Å, 5 O at 1.85–2.33 Å
Nb ×1 at 0.3115 0.6810 0.6670; neighbours 6 O at 1.82–2.20 Å
Nb ×1 at 0.8265 0.2991 0.6636; neighbours 1 N at 1.76 Å, 5 O at 1.98–2.48 Å
Nb ×1 at 0.8100 0.8162 0.8341; neighbours 6 O at 1.82–2.20 Å
Nb ×1 at 0.3260 0.1984 0.8375; neighbours 1 N at 1.76 Å, 5 O at 1.98–2.49 Å
N ×1 at 0.3517 0.8713 0.2366; neighbours 3 Nb at 1.94–2.22 Å
N ×1 at 0.9694 0.4298 0.4069; neighbours 2 Nb at 1.84–2.15 Å, 2 Y at 2.32–2.55 Å
N ×1 at 0.9179 0.0743 0.5875; neighbours 1 Nb at 1.76 Å, 2 Y at 2.34–2.37 Å
N ×1 at 0.4152 0.4225 0.9140; neighbours 1 Nb at 1.76 Å, 2 Y at 2.35–2.38 Å
O ×1 at 0.0824 0.4172 0.0862; neighbours 1 Nb at 1.85 Å, 2 Y at 2.30–2.36 Å
O ×1 at 0.5838 0.5940 0.0859; neighbours 1 Nb at 1.83 Å, 2 Y at 2.31–2.40 Å
O ×1 at 0.9575 0.9498 0.0901; neighbours 2 Nb at 2.04–2.13 Å, 2 Y at 2.32–2.47 Å
O ×1 at 0.4627 0.0721 0.0885; neighbours 2 Nb at 1.97–2.16 Å, 2 Y at 2.29–2.53 Å
O ×1 at 0.8544 0.1333 0.2386; neighbours 3 Nb at 1.98–2.26 Å
O ×1 at 0.3500 0.3716 0.2564; neighbours 3 Nb at 1.89–2.25 Å
O ×1 at 0.8571 0.6343 0.2569; neighbours 3 Nb at 1.92–2.33 Å
O ×1 at 0.4702 0.5603 0.4058; neighbours 2 Nb at 1.98–2.08 Å, 2 Y at 2.32–2.59 Å
O ×1 at 0.0822 0.9099 0.4130; neighbours 1 Nb at 1.83 Å, 2 Y at 2.30–2.40 Å
O ×1 at 0.5777 0.0791 0.4159; neighbours 1 Nb at 1.85 Å, 2 Y at 2.28–2.37 Å
O ×1 at 0.4170 0.9048 0.5864; neighbours 1 Nb at 1.82 Å, 2 Y at 2.34–2.38 Å
O ×1 at 0.0372 0.5584 0.5907; neighbours 2 Nb at 1.96–2.12 Å, 2 Y at 2.30–2.53 Å
O ×1 at 0.5333 0.4383 0.5924; neighbours 2 Nb at 2.02–2.10 Å, 2 Y at 2.32–2.54 Å
O ×1 at 0.6322 0.6428 0.7430; neighbours 3 Nb at 1.91–2.48 Å
O ×1 at 0.1557 0.3669 0.7370; neighbours 3 Nb at 1.98–2.20 Å
O ×1 at 0.1315 0.8534 0.7579; neighbours 3 Nb at 1.91–2.49 Å
O ×1 at 0.6555 0.1297 0.7639; neighbours 3 Nb at 1.98–2.20 Å
O ×1 at 0.5346 0.9379 0.9106; neighbours 2 Nb at 1.96–2.12 Å, 2 Y at 2.31–2.56 Å
O ×1 at 0.0300 0.0599 0.9072; neighbours 2 Nb at 2.02–2.10 Å, 2 Y at 2.32–2.55 Å
O ×1 at 0.9159 0.5920 0.9146; neighbours 1 Nb at 1.82 Å, 2 Y at 2.33–2.38 Å
Volume 108.9 Å³ per formula unit, formation energy -594 kcal/mol

---

### RbNbN2
Space group Pbca (No. 61), 64 atoms in the conventional cell
Cell: a = 5.968 Å, b = 12.029 Å, c = 16.941 Å
Rb ×8 at 0.7540 0.5058 0.9394; neighbours 8 N at 2.93–3.77 Å
Rb ×8 at 0.7893 0.7571 0.8147; neighbours 8 N at 3.08–3.52 Å
Nb ×8 at 0.2564 0.5050 0.8110; neighbours 4 N at 1.93 Å
Nb ×8 at 0.2758 0.7611 0.9363; neighbours 4 N at 1.93 Å
N ×8 at 0.5659 0.7877 0.9835; neighbours 2 Nb at 1.93 Å, 4 Rb at 2.93–3.65 Å
N ×8 at 0.1675 0.8993 0.8928; neighbours 2 Nb at 1.93 Å, 4 Rb at 2.93–3.77 Å
N ×8 at 0.3006 0.6537 0.8516; neighbours 2 Nb at 1.93 Å, 4 Rb at 3.08–3.56 Å
N ×8 at 0.0525 0.9825 0.7204; neighbours 2 Nb at 1.93 Å, 4 Rb at 2.96–3.52 Å
Volume 76.0 Å³ per formula unit, formation energy -72 kcal/mol

---

### ScNbN
Space group P-3m1 (No. 164), 6 atoms in the conventional cell
Cell: a = 3.083 Å, c = 10.273 Å
Sc ×1 at 0.0000 0.0000 0.0000; neighbours 6 N at 2.21 Å
Sc ×1 at 0.0000 0.0000 0.5000; neighbours 6 Sc at 3.08 Å
Nb ×2 at 0.6667 0.3333 0.2537; neighbours 3 N at 2.20 Å
N ×2 at 0.6667 0.3333 0.8724; neighbours 3 Nb at 2.20 Å, 3 Sc at 2.21 Å
Volume 42.3 Å³ per formula unit, formation energy -76 kcal/mol
Same arrangement of atoms: ScTaN

---

### Nb5Si3N
Space group P6_3/mcm (No. 193), 18 atoms in the conventional cell
Cell: a = 7.476 Å, c = 5.342 Å
Nb ×6 at 0.0000 0.7666 0.7500; neighbours 2 N at 2.20 Å, 5 Si at 2.64–2.97 Å, 4 Nb at 3.23 Å
Nb ×4 at 0.6667 0.3333 0.5000; neighbours 6 Si at 2.63 Å, 8 Nb at 2.67–3.23 Å
Si ×6 at 0.0000 0.4066 0.7500; neighbours 9 Nb at 2.63–2.97 Å
N ×2 at 0.0000 0.0000 0.5000; neighbours 6 Nb at 2.20 Å
Volume 129.3 Å³ per formula unit, formation energy -172 kcal/mol
Same arrangement of atoms: Zr5Sn3Se, Zr5Si3N, Pb3La5Cl, La5Sn3Br